# Relaxed crystal structure (computed, machine-learned potential, ±0.03 eV/atom)

CsHgCl3
Space group P1 (No. 1), 40 atoms in the conventional cell
Cell: a = 9.290 Å, b = 9.353 Å, c = 15.468 Å, α = 89.63 °, β = 88.20 °, γ = 67.30 °
Cs ×1 at 0.5025 0.0195 0.9773; neighbours 10 Cl at 3.44–4.38 Å
Cs ×1 at 0.9985 0.4905 0.4887; neighbours 10 Cl at 3.52–3.83 Å
Cs ×1 at 0.7260 0.2344 0.2388; neighbours 11 Cl at 3.51–4.32 Å
Cs ×1 at 0.2411 0.7393 0.2558; neighbours 12 Cl at 3.53–4.34 Å
Cs ×1 at 0.2655 0.7696 0.7423; neighbours 11 Cl at 3.45–4.29 Å
Cs ×1 at 0.7696 0.2695 0.7589; neighbours 12 Cl at 3.52–4.47 Å
Cs ×1 at 0.5380 0.0134 0.5134; neighbours 11 Cl at 3.52–4.49 Å
Cs ×1 at 0.9653 0.4888 0.0124; neighbours 12 Cl at 3.46–4.34 Å
Hg ×1 at 0.0047 0.9882 0.9960; neighbours 6 Cl at 2.35–3.03 Å
Hg ×1 at 0.5031 0.4996 0.4938; neighbours 6 Cl at 2.34–3.03 Å
Hg ×1 at 0.4945 0.5276 0.0019; neighbours 4 Cl at 2.40–2.62 Å
Hg ×1 at 0.0063 0.9779 0.4975; neighbours 5 Cl at 2.40–3.13 Å
Hg ×1 at 0.2471 0.2385 0.2551; neighbours 5 Cl at 2.35–2.94 Å
Hg ×1 at 0.7390 0.7615 0.2427; neighbours 6 Cl at 2.39–3.19 Å
Hg ×1 at 0.7564 0.7456 0.7382; neighbours 6 Cl at 2.40–3.23 Å
Hg ×1 at 0.2545 0.2616 0.7529; neighbours 6 Cl at 2.36–3.14 Å
Cl ×1 at 0.7062 0.2750 0.9899; neighbours 2 Hg at 2.42–3.03 Å, 4 Cs at 3.59–3.87 Å
Cl ×1 at 0.2806 0.8244 0.4834; neighbours 2 Hg at 2.40–2.95 Å, 3 Cs at 3.52–4.04 Å
Cl ×1 at 0.2210 0.6750 0.0272; neighbours 2 Hg at 2.40–2.89 Å, 2 Cs at 3.46–3.61 Å
Cl ×1 at 0.7974 0.2218 0.5326; neighbours 2 Hg at 2.41–3.03 Å, 3 Cs at 3.52–3.71 Å
Cl ×1 at 0.9037 0.8985 0.8798; neighbours 2 Hg at 2.35–3.23 Å, 4 Cs at 3.71–4.18 Å
Cl ×1 at 0.3683 0.4278 0.6050; neighbours 2 Hg at 2.34–3.14 Å, 4 Cs at 3.64–4.24 Å
Cl ×1 at 0.0995 0.0907 0.1096; neighbours 1 Hg at 2.36 Å, 4 Cs at 3.72–4.03 Å
Cl ×1 at 0.6484 0.5549 0.3821; neighbours 2 Hg at 2.34–3.19 Å, 4 Cs at 3.53–4.49 Å
Cl ×1 at 0.6026 0.6085 0.1394; neighbours 2 Hg at 2.62–2.79 Å, 4 Cs at 3.53–4.38 Å
Cl ×1 at 0.0811 0.1592 0.3437; neighbours 2 Hg at 2.36–3.13 Å, 3 Cs at 3.54–3.86 Å
Cl ×1 at 0.3744 0.3839 0.8426; neighbours 1 Hg at 2.36 Å, 4 Cs at 3.60–4.34 Å
Cl ×1 at 0.9458 0.8125 0.6217; neighbours 2 Hg at 2.64–2.71 Å, 4 Cs at 3.45–4.47 Å
Cl ×1 at 0.3647 0.3068 0.1335; neighbours 1 Hg at 2.35 Å, 4 Cs at 3.45–4.20 Å
Cl ×1 at 0.8795 0.8806 0.3764; neighbours 2 Hg at 2.59–2.92 Å, 4 Cs at 3.56–3.80 Å
Cl ×1 at 0.5805 0.6671 0.8797; neighbours 2 Hg at 2.57–2.95 Å, 4 Cs at 3.44–3.95 Å
Cl ×1 at 0.1663 0.1606 0.6354; neighbours 1 Hg at 2.36 Å, 4 Cs at 3.65–3.87 Å
Cl ×1 at 0.1481 0.1226 0.8748; neighbours 2 Hg at 2.66–2.82 Å, 4 Cs at 3.48–3.81 Å
Cl ×1 at 0.6362 0.6313 0.6224; neighbours 2 Hg at 2.58–2.89 Å, 4 Cs at 3.63–3.78 Å
Cl ×1 at 0.8126 0.8983 0.1131; neighbours 2 Hg at 2.58–2.85 Å, 4 Cs at 3.44–4.34 Å
Cl ×1 at 0.3662 0.3643 0.3731; neighbours 2 Hg at 2.66–2.85 Å, 4 Cs at 3.58–3.76 Å
Cl ×1 at 0.9683 0.5204 0.7877; neighbours 2 Hg at 2.40–2.86 Å, 3 Cs at 3.49–4.29 Å
Cl ×1 at 0.5665 0.0087 0.7446; neighbours 2 Hg at 2.41–2.95 Å, 4 Cs at 3.59–4.20 Å
Cl ×1 at 0.9789 0.5363 0.2428; neighbours 2 Hg at 2.40–2.94 Å, 4 Cs at 3.61–4.32 Å
Cl ×1 at 0.4911 0.9454 0.2937; neighbours 2 Hg at 2.39–2.88 Å, 3 Cs at 3.53–4.15 Å
Volume 154.9 Å³ per formula unit, formation energy -1.447 eV/atom


# Isostructural CsHgESe3, E = La, Ce, Pr, Nd, Sm and Gd, Cmcm (No. 63) (±0.7 kcal/mol per atom)

{"compound": "CsHgLaSe3", "a (Å)": "4.380", "b (Å)": "15.632", "c (Å)": "11.375", "volume per formula unit (Å³)": "194.7", "E–Se distance (Å)": "3.01", "formation energy (kcal/mol)": "-208"}
{"compound": "CsHgCeSe3", "a (Å)": "4.345", "b (Å)": "15.681", "c (Å)": "11.266", "volume per formula unit (Å³)": "191.9", "E–Se distance (Å)": "2.98", "formation energy (kcal/mol)": "-206"}
{"compound": "CsHgPrSe3", "a (Å)": "4.320", "b (Å)": "15.694", "c (Å)": "11.199", "volume per formula unit (Å³)": "189.8", "E–Se distance (Å)": "2.97", "formation energy (kcal/mol)": "-204"}
{"compound": "CsHgNdSe3", "a (Å)": "4.304", "b (Å)": "15.706", "c (Å)": "11.152", "volume per formula unit (Å³)": "188.5", "E–Se distance (Å)": "2.96", "formation energy (kcal/mol)": "-204"}
{"compound": "CsHgSmSe3", "a (Å)": "4.276", "b (Å)": "15.711", "c (Å)": "11.083", "volume per formula unit (Å³)": "186.1", "E–Se distance (Å)": "2.93", "formation energy (kcal/mol)": "-203"}
{"compound": "CsHgGdSe3", "a (Å)": "4.239", "b (Å)": "15.763", "c (Å)": "11.026", "volume per formula unit (Å³)": "184.2", "E–Se distance (Å)": "2.91", "formation energy (kcal/mol)": "-201"}


# Relaxed crystal structures (±0.05 eV per atom)

Cu7Hg6
Space group R-3m (No. 166), 78 atoms in the conventional cell
Cell: a = 13.284 Å, c = 8.023 Å
Cu ×3; neighbours 12 Cu at 2.49–2.55 Å
Cu ×3; neighbours 6 Cu at 2.57 Å, 6 Hg at 2.75 Å
Cu ×18; neighbours 6 Cu at 2.55–2.72 Å, 6 Hg at 2.75–2.94 Å
Cu ×18; neighbours 7 Cu at 2.49–2.67 Å, 5 Hg at 2.79–2.85 Å
Hg ×18; neighbours 6 Cu at 2.75–2.80 Å, 5 Hg at 2.95–3.16 Å
Hg ×18; neighbours 6 Cu at 2.75–2.94 Å, 5 Hg at 2.78–3.16 Å
Volume 204.3 Å³ per formula unit, formation energy -0.22 eV per formula unit

---

Cu2HgI4
Space group P-42m (No. 111), 7 atoms in the conventional cell
Cell: a = 6.057 Å, c = 6.103 Å
Cu ×2; neighbours 4 I at 2.62 Å
Hg ×1; neighbours 4 I at 2.79 Å
I ×4; neighbours 2 Cu at 2.62 Å, 1 Hg at 2.79 Å
Volume 223.9 Å³ per formula unit, formation energy -2.49 eV per formula unit
Same arrangement of atoms: CdIn2Se4, Ga2FeSe4

---

Cu2HgI4
Space group I-42m (No. 121), 14 atoms in the conventional cell
Cell: a = 6.042 Å, c = 12.158 Å
Cu ×4; neighbours 4 I at 2.61 Å
Hg ×2; neighbours 4 I at 2.79 Å
I ×8; neighbours 2 Cu at 2.61 Å, 1 Hg at 2.79 Å
Volume 221.9 Å³ per formula unit, formation energy -2.52 eV per formula unit
Same arrangement of atoms: Ag2HgI4, Cu2GeS4, MnIn2Te4, MnGa2Se4


# Relaxed crystal structures (±0.7 kcal/mol per atom)

### Cu2HgI4
Space group P1 (No. 1), 7 atoms in the conventional cell
Cell: a = 4.217 Å, b = 7.331 Å, c = 8.289 Å, α = 82.75 °, β = 75.30 °, γ = 73.91 °
Cu ×1 at 0.3158 0.4611 0.6185
Cu ×1 at 0.1340 0.1218 0.3181
Hg ×1 at 0.5396 0.5622 0.0855
I ×1 at 0.2979 0.7402 0.3771
I ×1 at 0.9216 0.2524 0.6080
I ×1 at 0.7065 0.1714 0.1253
I ×1 at 0.0846 0.6909 0.8676
Volume 237.7 Å³ per formula unit, formation energy -52 kcal/mol

### Cu3HgInSe4
Space group P-43m (No. 215), 9 atoms in the conventional cell
Cell: a = 5.927 Å
In ×1 at 0.0000 0.0000 0.0000
Cu ×3 at 0.0000 0.5000 0.0000
Hg ×1 at 0.5000 0.5000 0.5000
Se ×4 at 0.2473 0.2473 0.2473
Volume 208.2 Å³ per formula unit, formation energy -34 kcal/mol
Same arrangement of atoms: TlSrCu3Se4, Cu3HgScSe4, TlZnCu3Se4, Cu3HgGaSe4

### Sr2Cu2HgLaO6
Space group P4/mmm (No. 123), 12 atoms in the conventional cell
Cell: a = 3.878 Å, c = 12.224 Å
Sr ×2 at 0.0000 0.0000 0.2210
La ×1 at 0.0000 0.0000 0.5000
Cu ×2 at 0.5000 0.5000 0.3622
Hg ×1 at 0.5000 0.5000 0.0000
O ×4 at 0.5000 0.0000 0.3678
O ×2 at 0.5000 0.5000 0.1643
Volume 183.8 Å³ per formula unit, formation energy -568 kcal/mol